Crystal structure (calculated, ±0.03 eV/atom)

ReO3F
Space group P2/c (No. 13), 30 atoms in the conventional cell
Cell: a = 6.747 Å, b = 5.962 Å, c = 10.241 Å, β = 90.05 °
Re ×2 at 0.5000 0.9495 0.7500; neighbours 4 O at 1.68–1.89 Å, 2 F at 2.13 Å
Re ×4 at 0.8340 0.7171 0.1371; neighbours 4 O at 1.68–1.89 Å, 2 F at 2.13 Å
O ×4 at 0.3514 0.7755 0.6655; neighbours 1 Re at 1.68 Å
O ×4 at 0.0163 0.2425 0.9921; neighbours 1 Re at 1.68 Å
O ×4 at 0.3342 0.0334 0.8906; neighbours 2 Re at 1.89 Å
O ×4 at 0.6874 0.5032 0.0906; neighbours 1 Re at 1.68 Å
O ×2 at 0.0000 0.4497 0.7500; neighbours 2 Re at 1.89 Å
F ×2 at 0.0000 0.0483 0.7500; neighbours 2 Re at 2.13 Å
F ×4 at 0.6669 0.2343 0.8115; neighbours 2 Re at 2.13 Å
Volume 68.7 Å³ per formula unit, formation energy -1.688 eV/atom